## Polymorphs of AlTaW2O8 (computed, ±7 meV/atom)

a) P2/c, 125.7 Å³ per formula unit, relative energy 0 meV/atom
   Ta: 6 O at 1.95–1.98 Å
   Al: 6 O at 1.83–2.04 Å
   W: 6 O at 1.93–2.09 Å, 2 W at 2.71–2.75 Å
   O: 0 to 1 Ta at 1.95–1.98 Å, 0 to 1 Al at 1.83–2.04 Å, 1 to 2 W at 1.93–2.09 Å
b) P1, 141.0 Å³ per formula unit, relative energy 132 meV/atom
   Ta: 6 O at 1.86–2.17 Å
   Al: 4 O at 1.73–1.83 Å
   W: 6 O at 1.84–2.22 Å, 1 W at 2.43 Å
   O: 0 to 1 Al at 1.73–1.83 Å, 1 to 2 W at 1.84–2.22 Å, 0 to 1 Ta at 1.86–2.17 Å

## Polymorphs of TaW2O8

A) Pc, 132.8 Å³ per formula unit, relative energy 0 meV/atom; a = 4.949 Å, b = 5.804 Å, c = 10.430 Å, β = 117.5 °
   Ta: 6 O at 1.89–2.12 Å
   W: 6 O at 1.77–2.18 Å
   O: 1 to 2 W at 1.77–2.18 Å, 0 to 1 Ta at 1.89–2.12 Å

B) P1, 146.2 Å³ per formula unit, relative energy 60 meV/atom; a = 4.908 Å, b = 5.174 Å, c = 6.324 Å, α = 109.6 °, β = 90.3 °, γ = 103.9 °
   Ta: 6 O at 1.86–2.12 Å
   W: 6 O at 1.68–2.73 Å
   O: 1 to 2 W at 1.68–2.73 Å, 0 to 1 Ta at 1.86–2.12 Å

## Polymorphs of Ba2YTaO6

A) Fm-3m, 149.2 Å³ per formula unit, energy above the lowest 2 meV/atom; a = 8.419 Å
   Ba (0.250, 0.250, 0.250): 12 O at 2.98 Å
   Y (0.500, 0.500, 0.000): 6 O at 2.22 Å
   Ta (0.000, 0.000, 0.500): 6 O at 1.99 Å
   O (0.000, 0.236, 0.500): 1 Ta at 1.99 Å, 1 Y at 2.22 Å, 4 Ba at 2.98 Å
B) I4/m, 148.8 Å³ per formula unit, energy above the lowest 0 meV/atom; a = 5.937 Å, c = 8.441 Å
   Ba (0.000, 0.500, 0.750): 12 O at 2.83–3.13 Å
   Y (0.500, 0.500, 0.500): 6 O at 2.23 Å
   Ta (0.000, 0.000, 0.500): 6 O at 1.99 Å
   O (0.739, 0.210, 0.500): 1 Ta at 1.99 Å, 1 Y at 2.23 Å, 4 Ba at 2.83–3.13 Å
   O (0.000, 0.000, 0.736): 1 Ta at 1.99 Å, 1 Y at 2.23 Å, 4 Ba at 2.97 Å